Crystal structures (computed, ±1.2 kcal/mol per atom)

Cr22MoC6
Space group Fm-3m (No. 225), 116 atoms in the conventional cell
Cell: a = 10.642 Å
Cr ×8 at 0.7500 0.2500 0.7500; neighbours 16 Cr at 2.44–2.91 Å
Cr ×32 at 0.8824 0.3824 0.6176; neighbours 3 C at 2.10 Å, 10 Cr at 2.44–2.63 Å
Cr ×48 at 0.6725 0.1725 0.0000; neighbours 2 C at 2.14 Å, 11 Cr at 2.33–2.91 Å, 1 Mo at 2.60 Å
Mo ×4 at 0.0000 0.5000 0.0000; neighbours 12 Cr at 2.60 Å
C ×24 at 0.0000 0.0000 0.2243; neighbours 8 Cr at 2.10–2.14 Å
Volume 301.3 Å³ per formula unit, formation energy -22 kcal/mol
Same arrangement of atoms: Ni22InB6, Co22B6Sb, Cr22WC6

---

Cr3Mo2C4
Space group R3m (No. 160), 27 atoms in the conventional cell
Cell: a = 2.961 Å, c = 35.176 Å
Cr ×3 at 0.0000 0.0000 0.9967; neighbours 3 C at 1.94 Å, 9 Cr at 2.75–2.96 Å, 3 Mo at 2.85 Å
Cr ×3 at 0.6667 0.3333 0.9354; neighbours 6 C at 2.05–2.11 Å, 12 Cr at 2.75–2.96 Å
Cr ×3 at 0.3333 0.6667 0.8693; neighbours 6 C at 2.07 Å, 9 Cr at 2.89–2.96 Å, 3 Mo at 2.99 Å
Mo ×3 at 0.0000 0.0000 0.7995; neighbours 6 C at 2.14–2.18 Å, 9 Mo at 2.96–3.04 Å, 3 Cr at 2.99 Å
Mo ×3 at 0.6667 0.3333 0.7280; neighbours 3 C at 2.07 Å, 3 Cr at 2.85 Å, 9 Mo at 2.96–3.04 Å
C ×3 at 0.3333 0.6667 0.9706; neighbours 6 Cr at 1.94–2.11 Å
C ×3 at 0.0000 0.0000 0.9031; neighbours 6 Cr at 2.05–2.08 Å
C ×3 at 0.6667 0.3333 0.8359; neighbours 3 Cr at 2.07 Å, 3 Mo at 2.14 Å
C ×3 at 0.3333 0.6667 0.7612; neighbours 6 Mo at 2.07–2.18 Å
Volume 89.0 Å³ per formula unit, formation energy 14 kcal/mol

---

Cr6C3N
Space group C2/m (No. 12), 20 atoms in the conventional cell
Cell: a = 9.257 Å, b = 2.818 Å, c = 6.901 Å, β = 90.70 °
Cr ×4 at 0.4021 0.0000 0.7452; neighbours 1 N at 1.93 Å, 3 C at 1.97 Å, 5 Cr at 2.66–2.93 Å
Cr ×4 at 0.1424 0.0000 0.9346; neighbours 5 C at 1.98–2.35 Å, 11 Cr at 2.49–2.93 Å
Cr ×4 at 0.1461 0.0000 0.5743; neighbours 2 N at 2.01 Å, 3 C at 2.12–2.45 Å, 3 Cr at 2.49–2.61 Å
C ×2 at 0.0000 0.5000 0.0000; neighbours 6 Cr at 1.97–1.98 Å
C ×4 at 0.2538 0.5000 0.7534; neighbours 8 Cr at 1.97–2.45 Å
N ×2 at 0.5000 0.0000 0.5000; neighbours 6 Cr at 1.93–2.01 Å
Volume 90.0 Å³ per formula unit, formation energy -39 kcal/mol

---

Cr2C3N6
Space group R-3c (No. 167), 66 atoms in the conventional cell
Cell: a = 5.461 Å, c = 27.953 Å
Cr ×12 at 0.0000 0.0000 0.6656; neighbours 6 N at 2.03–2.07 Å
C ×18 at 0.6506 0.9839 0.4167; neighbours 2 N at 1.22 Å
N ×36 at 0.6212 0.6229 0.5403; neighbours 1 C at 1.22 Å, 2 Cr at 2.03–2.07 Å
Volume 120.3 Å³ per formula unit, formation energy -21 kcal/mol
Same arrangement of atoms: Rh2C3N6, Co2C3N6, Al2C3N6, Ga2C3N6

---

CrCN2
Space group C2/c (No. 15), 16 atoms in the conventional cell
Cell: a = 3.418 Å, b = 5.459 Å, c = 9.604 Å, β = 92.06 °
Cr ×4 at 0.5000 0.5000 0.5000; neighbours 6 N at 2.11–2.52 Å
C ×4 at 0.5000 0.8169 0.7500; neighbours 2 N at 1.23 Å
N ×8 at 0.4305 0.8169 0.6239; neighbours 1 C at 1.23 Å, 3 Cr at 2.11–2.52 Å
Volume 44.8 Å³ per formula unit, formation energy -6 kcal/mol

---

Cr6C3N
Space group Amm2 (No. 38), 20 atoms in the conventional cell
Cell: a = 7.020 Å, b = 2.786 Å, c = 9.251 Å
Cr ×2 at 0.5000 0.0000 0.4034; neighbours 4 C at 1.96–2.00 Å, 12 Cr at 2.67–2.84 Å
Cr ×2 at 0.0000 0.5000 0.1080; neighbours 2 N at 1.96 Å, 2 C at 2.00 Å, 2 Cr at 2.60 Å
Cr ×4 at 0.6706 0.0000 0.1378; neighbours 4 C at 1.99–2.13 Å, 4 Cr at 2.40–2.84 Å, 1 N at 2.56 Å
Cr ×4 at 0.8174 0.5000 0.3528; neighbours 3 C at 1.98–2.41 Å, 2 N at 2.09 Å, 4 Cr at 2.56–2.67 Å
C ×4 at 0.7555 0.0000 0.4980; neighbours 6 Cr at 1.98 Å
C ×2 at 0.5000 0.5000 0.2544; neighbours 8 Cr at 1.96–2.41 Å
N ×2 at 0.0000 0.0000 0.2569; neighbours 8 Cr at 1.96–2.56 Å
Volume 90.5 Å³ per formula unit, formation energy -24 kcal/mol